EuR2O4, R = Dy, Ho, Er, Tm and Lu, space group Pnma (No. 62) (computed, machine-learned potential, ±0.03 eV/atom)

compound: EuDy2O4, EuHo2O4, EuEr2O4, EuTm2O4, EuLu2O4
a (Å): 9.981, 9.982, 9.971, 9.952, 9.902
b (Å): 3.409, 3.389, 3.374, 3.355, 3.326
c (Å): 11.880, 11.852, 11.822, 11.782, 11.709
volume per formula unit (Å³): 101.0, 100.2, 99.4, 98.4, 96.4
formation energy from the elements (eV/atom): -3.658, -3.683, -3.701, -3.707, -3.735

EuDy2Q4, Q = O, S and Se, space group Pnma (No. 62) (±0.7 kcal/mol per atom)

compound	a (Å)	b (Å)	c (Å)	volume per formula unit (Å³)	formation energy from the elements (kcal/mol)
EuDy2O4	9.981	3.409	11.880	101.0	-590
EuDy2S4	11.778	3.975	14.233	166.6	-396
EuDy2Se4	12.358	4.121	14.837	188.9	-363

ZFeGe2O7, Z = La, Pr, Nd, Sm and Eu, space group P2_1/c (No. 14) (±3 kJ/mol per atom)

compound: LaFeGe2O7, PrFeGe2O7, NdFeGe2O7, SmFeGe2O7, EuFeGe2O7
a (Å): 7.291, 7.208, 7.187, 7.149, 7.138
b (Å): 6.643, 6.614, 6.603, 6.587, 6.581
c (Å): 13.038, 12.948, 12.915, 12.860, 12.838
β (°): 117.3, 117.2, 117.2, 117.3, 117.3
volume per formula unit (Å³): 140.3, 137.3, 136.3, 134.5, 134.0
Z–O distance (Å): 2.39, 2.35, 2.34, 2.31, 2.30
formation energy (kJ/mol): -2550, -2538, -2541, -2536, -2443